## Relaxed crystal structure (calculated, ±3 kJ/mol per atom)

ReNCl4
Space group I4 (No. 79), 12 atoms in the conventional cell
Cell: a = 8.172 Å, c = 4.058 Å
Re ×2 at 0.0000 0.0000 0.0159; neighbours 2 N at 1.67–2.39 Å, 4 Cl at 2.28 Å
N ×2 at 0.5000 0.5000 0.9272; neighbours 2 Re at 1.67–2.39 Å
Cl ×8 at 0.5740 0.2344 0.4280; neighbours 1 Re at 2.28 Å
Volume 135.5 Å³ per formula unit, formation energy -236 kJ/mol